## Crystal structure (calculated, ±0.03 eV/atom)

NaTbEuSbO6
Space group F-43m (No. 216), 40 atoms in the conventional cell
Cell: a = 8.150 Å
Na ×4 at 0.7500 0.2500 0.2500; neighbours 12 O at 2.88 Å
Tb ×4 at 0.0000 0.0000 0.5000; neighbours 6 O at 2.12 Å
Eu ×4 at 0.7500 0.7500 0.2500; neighbours 12 O at 2.88 Å
Sb ×4 at 0.0000 0.5000 0.5000; neighbours 6 O at 1.96 Å
O ×24 at 0.7402 0.0000 0.5000; neighbours 1 Sb at 1.96 Å, 1 Tb at 2.12 Å, 2 Eu at 2.88 Å, 2 Na at 2.88 Å
Volume 135.3 Å³ per formula unit, formation energy -2.600 eV/atom
Same arrangement of atoms: BaCaBiSbO6, BaCaSmBiO6, KEuBiZrO6, KLaZrSnO6